## Relaxed crystal structures (calculated, machine-learned potential, ±0.7 kcal/mol per atom)

### Na14La3Nb5Si12O48
Space group P1 (No. 1), 246 atoms in the conventional cell
Cell: a = 9.104 Å, b = 15.753 Å, c = 21.809 Å, α = 88.86 °, β = 89.79 °, γ = 89.99 °
Na: neighbours 5 to 8 O at 2.19–3.04 Å
La: neighbours 7 to 8 O at 2.25–3.41 Å
Nb: neighbours 6 to 7 O at 1.90–2.50 Å
Si: neighbours 4 O at 1.57–1.71 Å
O: neighbours 1 Si at 1.57–1.71 Å, 0 to 1 Nb at 1.90–2.50 Å, 0 to 4 Na at 2.19–3.04 Å, 0 to 1 La at 2.25–3.41 Å
Volume 1042.3 Å³ per formula unit, formation energy -5453 kcal/mol

---

### Na6LaNb3Si6O24
Space group P1 (No. 1), 40 atoms in the conventional cell
Cell: a = 8.981 Å, b = 8.983 Å, c = 9.037 Å, α = 60.39 °, β = 60.36 °, γ = 60.79 °
Na ×1 at 0.4955 0.0015 0.5223; neighbours 6 O at 2.40–3.05 Å
Na ×1 at 0.0004 0.5005 0.0107; neighbours 6 O at 2.43–2.54 Å
Na ×1 at 0.5707 0.8020 0.2344; neighbours 7 O at 2.26–3.00 Å
Na ×1 at 0.3720 0.2604 0.7537; neighbours 7 O at 2.35–2.73 Å
Na ×1 at 0.1399 0.2342 0.3753; neighbours 7 O at 2.27–2.90 Å
Na ×1 at 0.9040 0.7365 0.6081; neighbours 7 O at 2.29–2.84 Å
La ×1 at 0.1227 0.0573 0.1483; neighbours 6 O at 2.29–2.54 Å
Nb ×1 at 0.6411 0.5538 0.6545; neighbours 6 O at 1.88–2.03 Å
Nb ×1 at 0.8622 0.9363 0.8518; neighbours 6 O at 1.91–2.07 Å
Nb ×1 at 0.3631 0.4399 0.3390; neighbours 6 O at 1.90–2.08 Å
Si ×1 at 0.9509 0.7206 0.2588; neighbours 4 O at 1.59–1.66 Å
Si ×1 at 0.0390 0.2743 0.7264; neighbours 4 O at 1.59–1.67 Å
Si ×1 at 0.5513 0.7620 0.9354; neighbours 4 O at 1.58–1.69 Å
Si ×1 at 0.2528 0.7495 0.5495; neighbours 4 O at 1.60–1.67 Å
Si ×1 at 0.4747 0.2505 0.0446; neighbours 4 O at 1.59–1.65 Å
Si ×1 at 0.7368 0.2414 0.4796; neighbours 4 O at 1.59–1.65 Å
O ×1 at 0.4147 0.7130 0.6079; neighbours 1 Si at 1.62 Å, 1 Nb at 1.94 Å, 2 Na at 2.67–2.78 Å
O ×1 at 0.7297 0.7543 0.9505; neighbours 1 Si at 1.64 Å, 1 Nb at 2.07 Å, 3 Na at 2.38–2.74 Å
O ×1 at 0.5680 0.2667 0.4367; neighbours 1 Si at 1.63 Å, 1 Nb at 2.01 Å, 2 Na at 2.43–2.50 Å
O ×1 at 0.2906 0.2712 0.0395; neighbours 1 Si at 1.59 Å, 3 Na at 2.35–2.56 Å, 1 La at 2.54 Å
O ×1 at 0.1377 0.5498 0.2851; neighbours 1 Si at 1.66 Å, 1 Nb at 1.96 Å, 1 Na at 2.53 Å
O ×1 at 0.9449 0.8750 0.3029; neighbours 1 Si at 1.59 Å, 1 La at 2.29 Å, 1 Na at 2.31 Å
O ×1 at 0.8908 0.4540 0.6472; neighbours 1 Si at 1.61 Å, 1 Nb at 1.95 Å, 1 Na at 2.44 Å
O ×1 at 0.9843 0.1020 0.7662; neighbours 1 Si at 1.67 Å, 1 Nb at 1.91 Å, 1 Na at 2.90 Å
O ×1 at 0.6118 0.7341 0.7465; neighbours 1 Si at 1.63 Å, 1 Nb at 2.02 Å, 2 Na at 2.29–2.41 Å
O ×1 at 0.0675 0.7618 0.7216; neighbours 1 Si at 1.62 Å, 1 Nb at 2.02 Å, 2 Na at 2.30–2.54 Å
O ×1 at 0.4436 0.2473 0.2400; neighbours 1 Si at 1.63 Å, 1 Nb at 2.00 Å, 2 Na at 2.41–2.49 Å
O ×1 at 0.9083 0.2753 0.3060; neighbours 1 Si at 1.59 Å, 2 Na at 2.27–2.45 Å, 1 La at 2.44 Å
O ×1 at 0.4814 0.5978 0.1251; neighbours 1 Si at 1.69 Å, 1 Nb at 1.90 Å, 1 Na at 3.00 Å
O ×1 at 0.2528 0.9291 0.3765; neighbours 1 Si at 1.60 Å, 1 La at 2.38 Å, 2 Na at 2.40 Å
O ×1 at 0.5478 0.4194 0.8971; neighbours 1 Si at 1.62 Å, 1 Nb at 1.88 Å
O ×1 at 0.7859 0.0452 0.6378; neighbours 1 Si at 1.65 Å, 1 Nb at 1.99 Å, 1 Na at 2.54 Å
O ×1 at 0.3933 0.9490 0.9369; neighbours 1 Si at 1.58 Å, 1 La at 2.33 Å, 1 Na at 2.41 Å
O ×1 at 0.2871 0.5828 0.4913; neighbours 1 Si at 1.67 Å, 1 Nb at 1.99 Å, 2 Na at 2.73–2.84 Å
O ×1 at 0.6402 0.0679 0.0014; neighbours 1 Si at 1.65 Å, 1 Nb at 1.95 Å, 1 Na at 2.39 Å
O ×1 at 0.6459 0.3812 0.5884; neighbours 1 Si at 1.62 Å, 1 Nb at 1.89 Å, 1 Na at 2.61 Å
O ×1 at 0.7599 0.6805 0.3903; neighbours 1 Si at 1.63 Å, 1 Nb at 2.03 Å, 2 Na at 2.26–3.05 Å
O ×1 at 0.9541 0.7770 0.0549; neighbours 1 Si at 1.64 Å, 1 Nb at 1.96 Å, 2 Na at 2.51–2.94 Å
O ×1 at 0.2343 0.2607 0.5658; neighbours 1 Si at 1.63 Å, 1 Nb at 2.08 Å, 3 Na at 2.40–2.55 Å
O ×1 at 0.0482 0.2838 0.8922; neighbours 1 Si at 1.59 Å, 1 La at 2.34 Å, 2 Na at 2.43–2.48 Å
Volume 521.5 Å³ per formula unit, formation energy -2675 kcal/mol

---

### Na4LaNbSi3O12
Space group R3c (No. 161), 126 atoms in the conventional cell
Cell: a = 9.463 Å, c = 21.100 Å
Na ×18 at 0.6301 0.9987 0.2475; neighbours 7 O at 2.20–3.01 Å
Na ×6 at 0.3333 0.6667 0.1587; neighbours 6 O at 2.43–2.47 Å
La ×6 at 0.3333 0.6667 0.0034; neighbours 9 O at 2.27–3.41 Å
Nb ×6 at 0.3333 0.6667 0.3135; neighbours 6 O at 1.98–2.05 Å
Si ×18 at 0.3020 0.9841 0.2517; neighbours 4 O at 1.57–1.73 Å
O ×18 at 0.5624 0.6535 0.9851; neighbours 1 Si at 1.57 Å, 1 Na at 2.20 Å, 1 La at 2.27 Å
O ×18 at 0.1442 0.6410 0.3629; neighbours 1 Si at 1.73 Å, 1 Nb at 1.98 Å, 2 Na at 2.76–3.01 Å, 1 La at 3.41 Å
O ×18 at 0.3212 0.4694 0.0792; neighbours 1 Si at 1.59 Å, 3 Na at 2.34–2.90 Å, 1 La at 2.42 Å
O ×18 at 0.3025 0.8097 0.2484; neighbours 1 Si at 1.65 Å, 1 Nb at 2.05 Å, 3 Na at 2.43–2.70 Å
Volume 272.7 Å³ per formula unit, formation energy -1376 kcal/mol
Same arrangement of atoms: Na4LaTaSi3O12

---

### Na3LaTi2Nb2O12
Space group Pc (No. 7), 40 atoms in the conventional cell
Cell: a = 7.747 Å, b = 7.682 Å, c = 10.994 Å, β = 134.67 °
Na ×2 at 0.4991 0.2481 0.2495; neighbours 9 O at 2.35–3.02 Å
Na ×2 at 0.4818 0.7489 0.2367; neighbours 10 O at 2.33–3.03 Å
Na ×2 at 0.9697 0.7377 0.2204; neighbours 9 O at 2.40–2.99 Å
La ×2 at 0.9971 0.2379 0.2480; neighbours 12 O at 2.47–3.14 Å
Ti ×2 at 0.9810 0.9997 0.9858; neighbours 6 O at 1.84–2.14 Å
Ti ×2 at 0.4880 0.4952 0.9856; neighbours 6 O at 1.78–2.16 Å
Nb ×2 at 0.4836 0.0029 0.9909; neighbours 6 O at 1.88–2.14 Å
Nb ×2 at 0.9892 0.4910 0.9885; neighbours 6 O at 1.84–2.16 Å
O ×2 at 0.5420 0.2534 0.0563; neighbours 1 Ti at 1.94 Å, 1 Nb at 1.99 Å, 1 Na at 2.37 Å, 1 La at 2.54 Å
O ×2 at 0.9446 0.2475 0.4619; neighbours 1 Ti at 1.91 Å, 1 Nb at 2.02 Å, 3 Na at 2.46–2.96 Å, 1 La at 2.65 Å
O ×2 at 0.2130 0.0333 0.7550; neighbours 1 Nb at 1.88 Å, 1 Ti at 2.14 Å, 2 Na at 2.41–2.79 Å, 1 La at 2.64 Å
O ×2 at 0.2822 0.9693 0.0319; neighbours 1 Nb at 1.92 Å, 1 Ti at 2.02 Å, 2 Na at 2.33–2.74 Å, 1 La at 2.73 Å
O ×2 at 0.7308 0.9621 0.4774; neighbours 1 Ti at 1.90 Å, 1 Nb at 2.04 Å, 3 Na at 2.50–2.99 Å, 1 La at 2.61 Å
O ×2 at 0.8034 0.0293 0.7576; neighbours 1 Ti at 1.84 Å, 1 Nb at 2.14 Å, 2 Na at 2.40–2.89 Å, 1 La at 2.59 Å
O ×2 at 0.7369 0.4569 0.7570; neighbours 1 Nb at 1.84 Å, 1 Ti at 2.16 Å, 3 Na at 2.42–2.88 Å, 1 La at 3.14 Å
O ×2 at 0.0741 0.7513 0.5567; neighbours 1 Nb at 1.94 Å, 1 Ti at 2.00 Å, 1 Na at 2.35 Å, 1 La at 2.56 Å
O ×2 at 0.4841 0.7522 0.9625; neighbours 1 Nb at 1.95 Å, 1 Ti at 1.99 Å, 3 Na at 2.43–3.03 Å, 1 La at 2.70 Å
O ×2 at 0.7908 0.4810 0.0410; neighbours 1 Ti at 1.97 Å, 1 Nb at 1.99 Å, 2 Na at 2.42–2.96 Å, 1 La at 2.47 Å
O ×2 at 0.2289 0.4732 0.4771; neighbours 1 Ti at 1.96 Å, 1 Nb at 1.97 Å, 1 La at 2.54 Å, 3 Na at 2.65–3.02 Å
O ×2 at 0.2806 0.4610 0.7606; neighbours 1 Ti at 1.78 Å, 1 Nb at 2.16 Å, 3 Na at 2.38–2.86 Å, 1 La at 3.12 Å
Volume 232.6 Å³ per formula unit, formation energy -1393 kcal/mol

* * *

## Relaxed crystal structures (±0.03 eV/atom)

NaLaZrNbO6
Space group F-43m (No. 216), 40 atoms in the conventional cell
Cell: a = 8.084 Å
Na ×4 at 0.5000 0.5000 0.0000
La ×4 at 0.5000 0.5000 0.5000
Zr ×4 at 0.7500 0.2500 0.2500
Nb ×4 at 0.7500 0.2500 0.7500
O ×24 at 0.5043 0.7500 0.2500
Volume 132.1 Å³ per formula unit, formation energy -3.115 eV/atom
Same arrangement of atoms: SmEuFeHfO6, PrEuFeZrO6, KEuFeHfO6, BaCaEuWO6

Na5LaO4
Space group Pmmn (No. 59), 20 atoms in the conventional cell, origin choice 2
Cell: a = 7.589 Å, b = 8.038 Å, c = 5.562 Å
Na ×8 at 0.5076 0.5597 0.7513
Na ×2 at 0.2500 0.7500 0.2751
La ×2 at 0.7500 0.7500 0.2787
O ×4 at 0.7500 0.5080 0.4979
O ×4 at 0.9941 0.7500 0.0536
Volume 169.7 Å³ per formula unit, formation energy -1.928 eV/atom

Na5LaO4
Space group Pbca (No. 61), 80 atoms in the conventional cell
Cell: a = 10.869 Å, b = 10.965 Å, c = 11.029 Å
Na ×8 at 0.1190 0.6144 0.8355
Na ×8 at 0.3939 0.6000 0.1392
Na ×8 at 0.1623 0.6139 0.4026
Na ×8 at 0.3542 0.6367 0.6150
Na ×8 at 0.3749 0.6462 0.8809
La ×8 at 0.1050 0.6467 0.1234
O ×8 at 0.0360 0.4957 0.2503
O ×8 at 0.2327 0.5355 0.0056
O ×8 at 0.0039 0.7566 0.9756
O ×8 at 0.2469 0.7403 0.2449
Volume 164.3 Å³ per formula unit, formation energy -1.965 eV/atom

Na5LaO4
Space group P4_2/nmc (No. 137), 80 atoms in the conventional cell, origin choice 2
Cell: a = 15.139 Å, c = 5.510 Å
Na ×8 at 0.9888 0.0112 0.2500
Na ×16 at 0.1035 0.3560 0.8194
Na ×8 at 0.1222 0.6222 0.2500
Na ×4 at 0.2500 0.2500 0.3811
Na ×2 at 0.2500 0.7500 0.7500
Na ×2 at 0.2500 0.7500 0.2500
La ×8 at 0.0192 0.7500 0.7066
O ×16 at 0.0074 0.1226 0.5133
O ×8 at 0.1245 0.2500 0.1191
O ×8 at 0.1254 0.7500 0.0013
Volume 157.8 Å³ per formula unit, formation energy -1.965 eV/atom
Same arrangement of atoms: Na5GdO4, Li5TlO4, Li5LaO4, Li5SbS4

NaLa2OsO6
Space group P2_1/c (No. 14), 20 atoms in the conventional cell
Cell: a = 5.586 Å, b = 5.949 Å, c = 9.700 Å, β = 124.49 °
Na ×2 at 0.0000 0.5000 0.0000
La ×4 at 0.7689 0.0667 0.7519
Os ×2 at 0.5000 0.5000 0.5000
O ×4 at 0.7301 0.7209 0.0609
O ×4 at 0.6254 0.0417 0.2321
O ×4 at 0.8368 0.3240 0.5485
Volume 132.9 Å³ per formula unit, formation energy -2.634 eV/atom

NaLaP2O7
Space group Pnma (No. 62), 44 atoms in the conventional cell
Cell: a = 8.604 Å, b = 5.293 Å, c = 12.709 Å
Na ×4 at 0.3790 0.7500 0.9215
La ×4 at 0.8194 0.7500 0.2643
P ×4 at 0.4830 0.7500 0.6814
P ×4 at 0.7333 0.7500 0.9673
O ×4 at 0.8427 0.2500 0.1765
O ×4 at 0.2669 0.2500 0.9146
O ×8 at 0.9270 0.9914 0.7653
O ×8 at 0.8409 0.4857 0.4219
O ×4 at 0.9147 0.7500 0.9352
Volume 144.7 Å³ per formula unit, formation energy -3.010 eV/atom

NaLaP4O12
Space group P2_1/c (No. 14), 72 atoms in the conventional cell
Cell: a = 7.221 Å, b = 13.105 Å, c = 12.306 Å, β = 125.49 °
Na ×4 at 0.5667 0.2812 0.0666
La ×4 at 0.9610 0.2150 0.4758
P ×4 at 0.9189 0.4120 0.6930
P ×4 at 0.1657 0.3719 0.3085
P ×4 at 0.3784 0.3858 0.7646
P ×4 at 0.4960 0.4014 0.2433
O ×4 at 0.8485 0.3935 0.7832
O ×4 at 0.5823 0.3578 0.8990
O ×4 at 0.3128 0.3964 0.0975
O ×4 at 0.4061 0.3780 0.3313
O ×4 at 0.9797 0.1324 0.6639
O ×4 at 0.6985 0.3355 0.2916
O ×4 at 0.1573 0.4768 0.3712
O ×4 at 0.5810 0.9854 0.7911
O ×4 at 0.8368 0.1606 0.0811
O ×4 at 0.2863 0.1911 0.1571
O ×4 at 0.1894 0.2114 0.8978
O ×4 at 0.1890 0.0787 0.2844
Volume 237.0 Å³ per formula unit, formation energy -2.779 eV/atom

Na3La2P3O12
Space group Cc (No. 9), 240 atoms in the conventional cell
Cell: a = 16.303 Å, b = 9.205 Å, c = 22.619 Å, β = 91.87 °
Na ×4 at 0.9769 0.9813 0.5055
Na ×4 at 0.8415 0.4850 0.1545
Na ×4 at 0.6656 0.9904 0.8340
Na ×4 at 0.6793 0.3090 0.7377
Na ×4 at 0.9939 0.3334 0.7565
Na ×4 at 0.8439 0.8614 0.4021
Na ×4 at 0.6501 0.3372 0.4329
Na ×4 at 0.8344 0.8254 0.0968
Na ×4 at 0.6690 0.3657 0.0750
La ×4 at 0.5072 0.5147 0.6593
La ×4 at 0.9994 0.0435 0.3387
La ×4 at 0.8465 0.4789 0.3210
La ×4 at 0.8351 0.5029 0.0010
La ×4 at 0.6737 0.0116 0.9908
La ×4 at 0.6562 0.9646 0.6730
P ×4 at 0.8351 0.1463 0.7487
P ×4 at 0.9960 0.6702 0.7583
P ×4 at 0.6532 0.6542 0.7412
P ×4 at 0.6935 0.6485 0.4147
P ×4 at 0.8336 0.1828 0.4350
P ×4 at 0.5005 0.1684 0.4096
P ×4 at 0.5045 0.1608 0.0949
P ×4 at 0.6636 0.6857 0.0841
P ×4 at 0.8248 0.1545 0.0672
O ×4 at 0.8799 0.1078 0.6920
O ×4 at 0.5140 0.3243 0.7342
O ×4 at 0.6505 0.6514 0.6730
O ×4 at 0.5664 0.3967 0.2597
O ×4 at 0.9724 0.3033 0.3233
O ×4 at 0.8818 0.9183 0.3027
O ×4 at 0.7835 0.6340 0.3959
O ×4 at 0.8231 0.3353 0.4059
O ×4 at 0.9600 0.6295 0.3494
O ×4 at 0.9502 0.3951 0.9592
O ×4 at 0.8320 0.7834 0.0008
O ×4 at 0.6914 0.4180 0.9774
O ×4 at 0.5844 0.1010 0.0685
O ×4 at 0.6570 0.7748 0.0270
O ×4 at 0.8135 0.1337 1.0000
O ×4 at 0.7535 0.9367 0.5935
O ×4 at 0.6590 0.2152 0.6390
O ×4 at 0.5198 0.8449 0.6623
O ×4 at 0.9066 0.9061 0.5900
O ×4 at 0.5925 0.4239 0.5835
O ×4 at 0.9932 0.1804 0.5762
O ×4 at 0.6375 0.5562 0.3739
O ×4 at 0.9136 0.1071 0.4192
O ×4 at 0.5034 0.3371 0.4144
O ×4 at 0.7189 0.4503 0.2647
O ×4 at 0.9217 0.4062 0.2298
O ×4 at 0.8321 0.6871 0.2536
O ×4 at 0.9285 0.5727 0.0786
O ×4 at 0.7461 0.6039 0.0869
O ×4 at 0.8134 0.3154 0.0815
O ×4 at 0.5889 0.8892 0.9133
O ×4 at 0.7610 0.9119 0.9142
O ×4 at 0.6675 0.1927 0.9128
O ×4 at 0.7471 0.0878 0.7460
O ×4 at 0.5733 0.0783 0.7535
O ×4 at 0.6666 0.8100 0.7618
Volume 282.7 Å³ per formula unit, formation energy -2.994 eV/atom